Crystal structures of LiNi2P2O8 (computed, ±8 kJ/mol)

1) P-1, 128.8 Å³ per formula unit, relative energy 0.0 kJ/mol
   Li: 6 O at 2.01–2.16 Å
   Ni: 6 O at 1.86–2.16 Å
   P: 4 O at 1.50–1.60 Å
   O: 1 P at 1.50–1.60 Å, 1 to 2 Ni at 1.86–2.16 Å, 0 to 1 Li at 2.01–2.16 Å
2) Pc, 162.8 Å³ per formula unit, relative energy 83.0 kJ/mol
   Li: 4 O at 1.86–2.01 Å
   Ni: 4 O at 1.79–2.01 Å
   P: 4 O at 1.50–1.57 Å
   O: 1 P at 1.50–1.57 Å, 1 Ni at 1.79–2.01 Å, 0 to 1 Li at 1.86–2.01 Å
3) Pca2_1, 165.5 Å³ per formula unit, relative energy 88.5 kJ/mol
   Li: 4 O at 1.94–1.96 Å
   Ni: 4 O at 1.79–1.98 Å
   P: 4 O at 1.50–1.57 Å
   O: 1 P at 1.50–1.57 Å, 1 Ni at 1.79–1.98 Å, 0 to 1 Li at 1.94–1.96 Å

---

Crystal structures of LiNi2P3O10 (±10 kJ/mol)

A) C2/c, 209.7 Å³ per formula unit, energy above the lowest 158.4 kJ/mol
   Li: 4 O at 1.96–1.99 Å
   Ni: 4 O at 1.92–1.97 Å
   P: 4 O at 1.49–1.62 Å
   O: 1 to 2 P at 1.49–1.62 Å, 0 to 1 Ni at 1.92–1.97 Å, 0 to 1 Li at 1.96–1.99 Å

B) P2_1/m, 166.8 Å³ per formula unit, energy above the lowest 0.0 kJ/mol
   Li: 4 O at 1.97–2.08 Å
   Ni: 6 O at 2.03–2.12 Å
   P: 4 O at 1.49–1.62 Å
   O: 1 to 2 P at 1.49–1.62 Å, 0 to 2 Ni at 2.03–2.12 Å, 0 to 1 Li at 1.97–2.08 Å